# Crystal structures (computed, machine-learned potential, ±0.05 eV/atom)

BeNi
Space group Pm-3m (No. 221), 2 atoms in the conventional cell
Cell: a = 2.601 Å
Be ×1 at 0.0000 0.0000 0.0000; neighbours 8 Ni at 2.25 Å
Ni ×1 at 0.5000 0.5000 0.5000; neighbours 8 Be at 2.25 Å, 6 Ni at 2.60 Å
Volume 17.6 Å³ per formula unit, formation energy -0.458 eV/atom

CsV3Se2O12
Space group P6_3 (No. 173), 36 atoms in the conventional cell
Cell: a = 7.127 Å, c = 11.496 Å
Cs ×2 at 0.3333 0.6667 0.9804; neighbours 18 O at 3.11–3.70 Å
V ×6 at 0.6670 0.7878 0.2939; neighbours 6 O at 1.65–2.17 Å
Se ×2 at 0.0000 0.0000 0.0734; neighbours 3 O at 1.70 Å
Se ×2 at 0.3333 0.6667 0.5178; neighbours 3 O at 1.70 Å
O ×6 at 0.1222 0.8695 0.8264; neighbours 2 V at 1.65–2.17 Å, 1 Cs at 3.11 Å
O ×6 at 0.9204 0.4636 0.7659; neighbours 2 V at 1.65–2.16 Å, 2 Cs at 3.55–3.64 Å
O ×6 at 0.2207 0.4179 0.4553; neighbours 1 Se at 1.70 Å, 1 V at 1.97 Å, 2 Cs at 3.53–3.70 Å
O ×6 at 0.1360 0.2486 0.1372; neighbours 1 Se at 1.70 Å, 1 V at 1.92 Å, 1 Cs at 3.15 Å
Volume 252.9 Å³ per formula unit, formation energy -1.926 eV/atom

CaHo2Se4
Space group P2/m (No. 10), 7 atoms in the conventional cell
Cell: a = 7.000 Å, b = 4.108 Å, c = 7.100 Å, β = 108.16 °
Ca ×1 at 0.0000 0.5000 0.0000; neighbours 6 Se at 2.91–2.97 Å
Ho ×1 at 0.0000 0.0000 0.5000; neighbours 6 Se at 2.84–2.86 Å
Ho ×1 at 0.5000 0.5000 0.5000; neighbours 6 Se at 2.80–2.86 Å
Se ×2 at 0.2411 0.5000 0.7315; neighbours 3 Ho at 2.80–2.84 Å, 1 Ca at 2.91 Å
Se ×2 at 0.2586 0.0000 0.2585; neighbours 3 Ho at 2.86 Å, 2 Ca at 2.97 Å
Volume 194.0 Å³ per formula unit, formation energy -2.188 eV/atom

MnC4N6
Space group Pnnm (No. 58), 22 atoms in the conventional cell
Cell: a = 6.086 Å, b = 7.221 Å, c = 7.571 Å
Mn ×2 at 0.5000 0.0000 0.5000; neighbours 6 N at 2.19–2.28 Å
C ×8 at 0.2250 0.1408 0.8513; neighbours 2 N at 1.16–1.31 Å
N ×8 at 0.7200 0.9124 0.7132; neighbours 1 C at 1.16 Å, 1 Mn at 2.19 Å
N ×4 at 0.6520 0.2888 0.5000; neighbours 2 C at 1.31 Å, 1 Mn at 2.28 Å
Volume 166.4 Å³ per formula unit, formation energy 0.235 eV/atom